Reaction energies between solids at 0 K (calculated)

5 CuF2 + 2 BaF2 ⟶ Ba2Cu5F14   −0.35 ± 0.15 eV
3 NaF + CeF4 ⟶ Na3CeF7   −0.24 ± 0.08 eV
3 KF + DyF3 ⟶ K3DyF6   −0.29 ± 0.07 eV
3 BaF2 + 2 YF3 ⟶ Ba3Y2F12   −0.03 ± 0.12 eV


2 Sb2O5 + Na2O → Na2Sb4O11   -394 ± 30 kJ/mol
2 SiO2 + 3 Na2O → Na6Si2O7   -524 ± 20 kJ/mol
Au2O3 + 3 Eu2O3 → 2 Eu3AuO6   -164 ± 30 kJ/mol
GeS2 + EuS → EuGeS3   -18 ± 11 kJ/mol
ThS2 + Sm2S3 → Sm2ThS5   8 ± 18 kJ/mol
SbF5 + NbF5 → NbSbF10   -15 ± 8 kJ/mol
3 GeO2 + 4 Ag2O → Ag8Ge3O10   11 ± 30 kJ/mol
3 ZnS + BeS → BeZn3S4   34 ± 18 kJ/mol
BaF2 + TeF4 → BaTeF6   -39 ± 20 kJ/mol
LuF3 + 2 AuF3 → LuAu2F9   -42 ± 8 kJ/mol